## Relaxed crystal structure (computed, ±1.2 kcal/mol per atom)

PtC8N6
Space group Pmna (No. 53), 30 atoms in the conventional cell
Cell: a = 6.984 Å, b = 3.672 Å, c = 16.719 Å
Pt ×2 at 0.5000 0.5000 0.5000; neighbours 4 N at 1.95 Å
C ×4 at 0.0000 0.0296 0.7245; neighbours 1 N at 1.16 Å, 1 C at 1.41 Å
C ×4 at 0.0000 0.8681 0.6478; neighbours 3 C at 1.39–1.41 Å
C ×8 at 0.1679 0.7650 0.6089; neighbours 1 N at 1.16 Å, 1 C at 1.39 Å
N ×8 at 0.2977 0.6683 0.5716; neighbours 1 C at 1.16 Å, 1 Pt at 1.95 Å
N ×4 at 0.0000 0.1664 0.7871; neighbours 1 C at 1.16 Å
Volume 214.4 Å³ per formula unit, formation energy 198 kcal/mol

* * *

## Relaxed crystal structures (±5 kJ/mol per atom)

### Ba2ZnHg
Space group Fm-3m (No. 225), 16 atoms in the conventional cell
Cell: a = 8.157 Å
Ba ×8 at 0.7500 0.7500 0.2500
Zn ×4 at 0.0000 0.5000 0.5000
Hg ×4 at 0.0000 0.0000 0.5000
Volume 135.7 Å³ per formula unit, formation energy -147 kJ/mol
Same arrangement of atoms: Gd2AgGa, Ba2AgCd, LiSr2Cd, Tm2NiPt

---

### CaNi2S4
Space group I4_1/amd (No. 141), 28 atoms in the conventional cell, origin choice 2
Cell: a = 6.750 Å, c = 11.979 Å
Ca ×4 at 0.5000 0.7500 0.3750
Ni ×8 at 0.2500 0.2500 0.2500
S ×16 at 0.0000 0.0300 0.2789
Volume 136.4 Å³ per formula unit, formation energy -456 kJ/mol

---

### LiVO2F2
Space group P2_1/c (No. 14), 24 atoms in the conventional cell
Cell: a = 6.998 Å, b = 4.985 Å, c = 7.288 Å, β = 101.92 °
Li ×4 at 0.3112 0.7565 0.6607
V ×4 at 0.2145 0.2593 0.8314
O ×4 at 0.3011 0.5403 0.9223
O ×4 at 0.4118 0.0937 0.8124
F ×4 at 0.0639 0.9100 0.7102
F ×4 at 0.1812 0.3966 0.5679
Volume 62.2 Å³ per formula unit, formation energy -1548 kJ/mol

---

### Na3H2B5O10
Space group Pca2_1 (No. 29), 80 atoms in the conventional cell
Cell: a = 11.176 Å, b = 6.012 Å, c = 11.062 Å
Na ×4 at 0.8618 0.4157 0.2489
Na ×4 at 0.0721 0.9747 0.2561
Na ×4 at 0.7432 0.1508 0.5061
B ×4 at 0.2472 0.3634 0.5121
B ×4 at 0.4594 0.2243 0.5073
B ×4 at 0.1044 0.4620 0.3477
B ×4 at 0.4124 0.5663 0.6267
B ×4 at 0.0403 0.1711 0.4961
H ×4 at 0.8171 0.9067 0.1836
H ×4 at 0.8181 0.9167 0.3251
O ×4 at 0.2094 0.5026 0.4063
O ×4 at 0.2885 0.5040 0.6088
O ×4 at 0.1521 0.2232 0.5561
O ×4 at 0.3448 0.2148 0.4644
O ×4 at 0.5427 0.0724 0.4688
O ×4 at 0.4938 0.3841 0.5873
O ×4 at 0.0656 0.6011 0.2578
O ×4 at 0.0322 0.2863 0.3767
O ×4 at 0.9370 0.2197 0.5690
O ×4 at 0.7961 0.0034 0.2534
Volume 185.8 Å³ per formula unit, formation energy -4684 kJ/mol